Mixtures of solids and their lowest-energy products at 0 K (computed, from a machine-learned potential)

2 SbCl5 + 5 Sn ⟶ 2 Sb + 5 SnCl2
Formation energies (kcal/mol): SbCl5 -112.1; Sn 0.0; Sb 0.0; SnCl2 -79.8.
ΔE = 2×(0.0) + 5×(-79.8) − 2×(-112.1) − 5×(0.0) ≈ -175 ± 8 kcal/mol

2 HgTe + Ir ⟶ 2 Hg + IrTe2
Formation energies (kcal/mol): HgTe -9.4; Ir 0.0; Hg 0.0; IrTe2 -22.6.
ΔE = 2×(0.0) + 1×(-22.6) − 2×(-9.4) − 1×(0.0) ≈ -4 ± 4 kcal/mol

CrTe3 + CaTe: no products of lower energy found

MnBr2 + 2 Li ⟶ Mn + 2 LiBr
Formation energies (kcal/mol): MnBr2 -91.6; Li 0.0; Mn 0.0; LiBr -82.4.
ΔE = 1×(0.0) + 2×(-82.4) − 1×(-91.6) − 2×(0.0) ≈ -73 ± 2 kcal/mol

MgCl2 + KCl ⟶ KMgCl3
Formation energies (kcal/mol): MgCl2 -154; KCl -104; KMgCl3 -261.
ΔE = 1×(-261) − 1×(-154) − 1×(-104) = -3 ± 0.8 kcal/mol

La2S3 + Pt: no products of lower energy found

PF5 + SrF2: no products of lower energy found

3 NiTe + La2Te3 ⟶ 2 LaTe2 + Ni3Te2
Formation energies (kcal/mol): NiTe -13.14; La2Te3 -210.85; LaTe2 -110.99; Ni3Te2 -30.69.
ΔE = 2×(-110.99) + 1×(-30.69) − 3×(-13.14) − 1×(-210.85) ≈ -2 ± 8 kcal/mol


Relaxed crystal structures (±0.05 eV/atom)

Sb3Cl9OF4
Space group P-1 (No. 2), 34 atoms in the conventional cell
Cell: a = 6.758 Å, b = 9.723 Å, c = 12.937 Å, α = 90.47 °, β = 94.25 °, γ = 105.51 °
Sb ×2 at 0.2014 0.9373 0.7135; neighbours 3 F at 1.87–2.03 Å, 3 Cl at 2.28 Å
Sb ×2 at 0.1861 0.2653 0.8985; neighbours 1 O at 1.93 Å, 2 F at 2.12–2.14 Å, 3 Cl at 2.27 Å
Sb ×2 at 0.4076 0.3605 0.6897; neighbours 1 O at 1.93 Å, 2 F at 2.10–2.12 Å, 3 Cl at 2.28 Å
Cl ×2 at 0.4947 0.5991 0.7302; neighbours 1 Sb at 2.28 Å
Cl ×2 at 0.3001 0.8471 0.5682; neighbours 1 Sb at 2.28 Å
Cl ×2 at 0.0523 0.7325 0.7951; neighbours 1 Sb at 2.28 Å
Cl ×2 at 0.3366 0.1793 0.0376; neighbours 1 Sb at 2.28 Å
Cl ×2 at 0.2568 0.3592 0.5260; neighbours 1 Sb at 2.28 Å
Cl ×2 at 0.7313 0.3503 0.6593; neighbours 1 Sb at 2.28 Å
Cl ×2 at 0.8453 0.1813 0.9206; neighbours 1 Sb at 2.27 Å
Cl ×2 at 0.9027 0.9772 0.6414; neighbours 1 Sb at 2.29 Å
Cl ×2 at 0.2408 0.4926 0.9636; neighbours 1 Sb at 2.28 Å
O ×2 at 0.1500 0.3081 0.7540; neighbours 2 Sb at 1.93 Å
F ×2 at 0.3467 0.1363 0.6682; neighbours 2 Sb at 2.03–2.12 Å
F ×2 at 0.1669 0.0573 0.8365; neighbours 2 Sb at 2.03–2.14 Å
F ×2 at 0.4578 0.9560 0.7863; neighbours 1 Sb at 1.87 Å
F ×2 at 0.4824 0.3095 0.8420; neighbours 2 Sb at 2.10–2.12 Å
Volume 408.2 Å³ per formula unit, formation energy -1.330 eV/atom

---

Ce6Fe11Al3
Space group I4cm (No. 108), 80 atoms in the conventional cell
Cell: a = 8.116 Å, c = 22.643 Å
Ce ×8 at 0.6658 0.1658 0.1893; neighbours 4 Fe at 2.89–3.26 Å, 10 Ce at 3.20–4.28 Å, 2 Al at 3.32 Å
Ce ×8 at 0.8289 0.3289 0.3041; neighbours 1 Fe at 3.12 Å, 10 Ce at 3.20–4.26 Å, 5 Al at 3.25–3.28 Å
Ce ×4 at 0.0000 0.0000 0.3926; neighbours 8 Fe at 3.04–3.19 Å, 5 Al at 3.23–3.25 Å, 5 Ce at 3.61–4.89 Å
Ce ×4 at 0.5000 0.5000 0.1087; neighbours 12 Fe at 3.02–3.27 Å, 1 Al at 3.20 Å, 5 Ce at 3.54–4.89 Å
Al ×4 at 0.5000 0.5000 0.2499; neighbours 10 Ce at 3.20–3.32 Å
Al ×8 at 0.6190 0.1190 0.4022; neighbours 6 Fe at 2.52–2.67 Å, 1 Al at 2.73 Å, 5 Ce at 3.25–3.28 Å
Fe ×8 at 0.6772 0.1772 0.0617; neighbours 9 Fe at 2.46–2.71 Å, 3 Ce at 2.89–3.17 Å
Fe ×8 at 0.8240 0.3240 0.4419; neighbours 6 Fe at 2.42–2.71 Å, 3 Al at 2.52–2.60 Å, 3 Ce at 3.12–3.19 Å
Fe ×16 at 0.5678 0.7102 0.0011; neighbours 9 Fe at 2.42–2.63 Å, 1 Al at 2.67 Å, 2 Ce at 3.02–3.04 Å
Fe ×4 at 0.5000 0.0000 0.0007; neighbours 10 Fe at 2.42–2.56 Å, 2 Al at 2.62 Å
Fe ×8 at 0.8852 0.3852 0.0976; neighbours 7 Fe at 2.52–2.63 Å, 5 Ce at 3.11–3.27 Å
Volume 372.8 Å³ per formula unit, formation energy -0.128 eV/atom

---

HSbPO5
Space group P-1 (No. 2), 16 atoms in the conventional cell
Cell: a = 5.149 Å, b = 5.511 Å, c = 7.597 Å, α = 107.64 °, β = 108.01 °, γ = 92.29 °
Sb ×1 at 0.5000 0.5000 0.5000; neighbours 6 O at 2.22–2.35 Å
Sb ×1 at 0.0000 0.0000 0.0000; neighbours 6 O at 1.95 Å
P ×2 at 0.5959 0.8818 0.2311; neighbours 4 O at 1.50–1.56 Å
H ×2 at 0.9425 0.2868 0.2966; neighbours 1 O at 0.99 Å
O ×2 at 0.9097 0.7035 0.7601; neighbours 1 H at 0.99 Å, 2 Sb at 1.95–2.35 Å
O ×2 at 0.6871 0.1656 0.3560; neighbours 1 P at 1.53 Å, 1 Sb at 2.26 Å
O ×2 at 0.3141 0.2992 0.6554; neighbours 1 P at 1.50 Å, 1 Sb at 2.22 Å
O ×2 at 0.7146 0.8256 0.0597; neighbours 1 P at 1.56 Å, 1 Sb at 1.96 Å
O ×2 at 0.2760 0.8235 0.1377; neighbours 1 P at 1.55 Å, 1 Sb at 1.97 Å
Volume 96.6 Å³ per formula unit, formation energy -1.842 eV/atom

---

Re4As5S4
Space group F-43m (No. 216), 52 atoms in the conventional cell
Cell: a = 9.858 Å
Re ×16 at 0.4008 0.9008 0.0992; neighbours 3 S at 2.34 Å, 3 As at 2.61 Å, 3 Re at 2.77 Å
As ×4 at 0.0000 0.0000 0.0000; neighbours 4 As at 2.45 Å
As ×16 at 0.6434 0.6434 0.8566; neighbours 1 As at 2.45 Å, 3 Re at 2.61 Å
S ×16 at 0.1329 0.6329 0.8671; neighbours 3 Re at 2.34 Å
Volume 239.5 Å³ per formula unit, formation energy -0.364 eV/atom

---

Cu12As4S13
Space group I-43m (No. 217), 58 atoms in the conventional cell
Cell: a = 10.147 Å
Cu ×12 at 0.0000 0.7500 0.5000; neighbours 4 S at 2.29 Å
Cu ×12 at 0.0000 0.7793 0.0000; neighbours 3 S at 2.23 Å
As ×8 at 0.2625 0.7375 0.7375; neighbours 3 S at 2.26 Å
S ×24 at 0.3592 0.8792 0.8792; neighbours 3 Cu at 2.23–2.29 Å, 1 As at 2.26 Å
S ×2 at 0.0000 0.0000 0.0000; neighbours 6 Cu at 2.24 Å
Volume 522.4 Å³ per formula unit, formation energy -0.313 eV/atom

---

SmNiIn
Space group P-62m (No. 189), 9 atoms in the conventional cell
Cell: a = 7.407 Å, c = 3.869 Å
Sm ×3 at 0.0000 0.4129 0.0000; neighbours 5 Ni at 2.95–3.06 Å, 6 In at 3.16–3.30 Å, 6 Sm at 3.87 Å
In ×3 at 0.0000 0.7507 0.5000; neighbours 4 Ni at 2.67–2.83 Å, 6 Sm at 3.16–3.30 Å, 2 In at 3.20 Å
Ni ×2 at 0.3333 0.6667 0.5000; neighbours 3 In at 2.83 Å, 6 Sm at 2.95 Å
Ni ×1 at 0.0000 0.0000 0.0000; neighbours 6 In at 2.67 Å, 3 Sm at 3.06 Å
Volume 61.3 Å³ per formula unit, formation energy -0.582 eV/atom


GCoSb3 in Pbcm (No. 57): G = La, Ce, Pr, Nd and Sm

| compound | a (Å) | b (Å) | c (Å) | G–Sb distance (Å) | formation energy from the elements (eV/atom) |
| --- | --- | --- | --- | --- | --- |
| LaCoSb3 | 12.921 | 6.120 | 12.120 | 3.24 | -0.712 |
| CeCoSb3 | 12.609 | 6.106 | 12.064 | 3.19 | -0.713 |
| PrCoSb3 | 12.644 | 6.092 | 12.043 | 3.19 | -0.706 |
| NdCoSb3 | 12.577 | 6.084 | 12.020 | 3.18 | -0.701 |
| SmCoSb3 | 12.462 | 6.071 | 11.986 | 3.15 | -0.683 |


Crystal structures of LiCo5SbO8 (±7 meV/atom)

a) C2/m, 158.1 Å³ per formula unit, relative energy 12 meV/atom; a = 10.525 Å, b = 5.823 Å, c = 6.275 Å, β = 124.7 °
   Li: 6 O at 2.07–2.28 Å
   Co: 4 to 6 O at 1.91–2.22 Å
   Sb: 6 O at 1.96–2.00 Å
   O: 0 to 1 Sb at 1.96–2.00 Å, 3 to 4 Co at 1.91–2.22 Å, 0 to 1 Li at 2.07–2.28 Å

b) Cm, 166.1 Å³ per formula unit, relative energy 217 meV/atom; a = 10.516 Å, b = 6.083 Å, c = 6.273 Å, β = 124.1 °
   Li: 4 O at 1.64–1.80 Å, 1 Sb at 2.18 Å
   Co: 4 to 6 O at 1.96–2.26 Å
   Sb: 6 O at 1.97–2.04 Å, 1 Li at 2.18 Å
   O: 0 to 1 Li at 1.64–1.80 Å, 0 to 1 Sb at 1.97–2.04 Å, 3 to 4 Co at 1.96–2.26 Å

c) R-3m, 156.0 Å³ per formula unit, relative energy 0 meV/atom; a = 5.865 Å, c = 15.717 Å
   Li: 6 O at 2.27 Å
   Co: 4 to 6 O at 1.87–2.18 Å
   Sb: 6 O at 2.01 Å
   O: 0 to 1 Sb at 2.01 Å, 3 to 4 Co at 1.87–2.18 Å, 0 to 1 Li at 2.27 Å